## Relaxed crystal structures (calculated, from a machine-learned potential, ±0.07 eV/atom)

### MoTc2Ge
Space group Fm-3m (No. 225), 16 atoms in the conventional cell
Cell: a = 6.120 Å
Tc ×8 at 0.2500 0.7500 0.7500; neighbours 4 Ge at 2.65 Å, 4 Mo at 2.65 Å, 6 Tc at 3.06 Å
Ge ×4 at 0.0000 0.5000 0.0000; neighbours 8 Tc at 2.65 Å, 6 Mo at 3.06 Å
Mo ×4 at 0.0000 0.0000 0.0000; neighbours 8 Tc at 2.65 Å, 6 Ge at 3.06 Å
Volume 57.3 Å³ per formula unit, formation energy -0.112 eV/atom

---

### U2Mo3Ge4
Space group P2_1/c (No. 14), 18 atoms in the conventional cell
Cell: a = 6.975 Å, b = 6.978 Å, c = 6.933 Å, β = 110.06 °
U ×4 at 0.6862 0.1653 0.0517; neighbours 7 Ge at 2.86–3.00 Å, 8 Mo at 3.16–3.80 Å, 3 U at 3.36–3.66 Å
Ge ×4 at 0.5956 0.9513 0.3649; neighbours 4 Mo at 2.55–2.67 Å, 1 Ge at 2.73 Å, 4 U at 2.88–3.00 Å
Ge ×4 at 0.0053 0.3597 0.3628; neighbours 5 Mo at 2.59–2.69 Å, 1 Ge at 2.75 Å, 3 U at 2.86–2.95 Å
Mo ×2 at 0.0000 0.0000 0.5000; neighbours 6 Ge at 2.67–2.69 Å, 4 Mo at 3.10–3.13 Å, 4 U at 3.30–3.33 Å
Mo ×4 at 0.7448 0.6549 0.2542; neighbours 6 Ge at 2.55–2.68 Å, 4 Mo at 3.10–3.71 Å, 6 U at 3.16–3.80 Å
Volume 158.5 Å³ per formula unit, formation energy -0.406 eV/atom

---

### Mo9W3Ge4
Space group Pm (No. 6), 16 atoms in the conventional cell
Cell: a = 4.931 Å, b = 4.915 Å, c = 9.888 Å, β = 90.00 °
Ge ×1 at 0.5014 0.0000 0.2489; neighbours 9 Mo at 2.75–2.77 Å, 3 W at 2.76 Å
Ge ×1 at 0.5015 0.0000 0.7481; neighbours 9 Mo at 2.74–2.77 Å, 3 W at 2.76 Å
Ge ×1 at 0.9970 0.5000 0.0015; neighbours 8 Mo at 2.74–2.76 Å, 4 W at 2.76 Å
Ge ×1 at 1.0000 0.5000 0.5014; neighbours 10 Mo at 2.75–2.77 Å, 2 W at 2.76 Å
Mo ×1 at 0.2502 0.0000 0.4991; neighbours 8 Mo at 2.46–3.04 Å, 4 Ge at 2.75–2.77 Å, 2 W at 3.01 Å
Mo ×2 at 0.0008 0.7500 0.2506; neighbours 7 Mo at 2.46–3.04 Å, 4 Ge at 2.75–2.77 Å, 3 W at 3.01–3.04 Å
Mo ×2 at 0.0007 0.7499 0.7511; neighbours 7 Mo at 2.46–3.04 Å, 4 Ge at 2.75 Å, 3 W at 3.00–3.03 Å
Mo ×1 at 0.4983 0.5000 0.1251; neighbours 4 W at 2.47–3.02 Å, 4 Ge at 2.75 Å, 6 Mo at 3.01–3.03 Å
Mo ×1 at 0.5001 0.5000 0.6250; neighbours 2 W at 2.47 Å, 4 Ge at 2.74 Å, 8 Mo at 3.02 Å
Mo ×1 at 0.7499 0.0000 0.9992; neighbours 4 W at 2.46–3.01 Å, 4 Ge at 2.74–2.77 Å, 6 Mo at 3.01–3.04 Å
Mo ×1 at 0.7503 0.0000 0.4991; neighbours 8 Mo at 2.46–3.04 Å, 4 Ge at 2.75 Å, 2 W at 3.01 Å
W ×1 at 0.5000 0.5000 0.3751; neighbours 10 Mo at 2.47–3.02 Å, 4 Ge at 2.76 Å
W ×1 at 0.4979 0.5000 0.8751; neighbours 8 Mo at 2.47–3.03 Å, 4 Ge at 2.76 Å, 2 W at 3.00 Å
W ×1 at 0.2504 0.0000 0.9989; neighbours 8 Mo at 2.46–3.04 Å, 4 Ge at 2.76 Å, 2 W at 3.00 Å
Volume 239.6 Å³ per formula unit, formation energy -0.103 eV/atom

---

### Zr3Mo8Ge
Space group R3m (No. 160), 36 atoms in the conventional cell
Cell: a = 5.306 Å, c = 25.865 Å
Zr ×3 at 0.0000 0.0000 0.6251; neighbours 12 Mo at 3.11–3.13 Å, 4 Zr at 3.26 Å
Zr ×3 at 0.6667 0.3333 0.3350; neighbours 12 Mo at 3.10–3.17 Å, 1 Ge at 3.20 Å, 3 Zr at 3.26 Å
Zr ×3 at 0.0000 0.0000 0.4988; neighbours 12 Mo at 3.05–3.11 Å, 3 Ge at 3.23 Å, 1 Zr at 3.27 Å
Ge ×3 at 0.6667 0.3333 0.4587; neighbours 12 Mo at 3.06–3.11 Å, 4 Zr at 3.20–3.23 Å
Mo ×9 at 0.1664 0.8336 0.3969; neighbours 6 Mo at 2.63–2.68 Å, 4 Zr at 3.05–3.12 Å, 2 Ge at 3.10 Å
Mo ×9 at 0.5006 0.4994 0.5612; neighbours 6 Mo at 2.61–2.66 Å, 1 Ge at 3.06 Å, 5 Zr at 3.11–3.17 Å
Mo ×3 at 0.3333 0.6667 0.4796; neighbours 6 Mo at 2.61–2.63 Å, 3 Zr at 3.10 Å, 3 Ge at 3.11 Å
Mo ×3 at 0.6667 0.3333 0.6452; neighbours 6 Mo at 2.65–2.68 Å, 6 Zr at 3.11 Å
Volume 210.2 Å³ per formula unit, formation energy 0.012 eV/atom

---

### ZrMoGe
Space group Pnma (No. 62), 12 atoms in the conventional cell
Cell: a = 6.997 Å, b = 3.554 Å, c = 8.308 Å
Zr ×4 at 0.0472 0.7500 0.6673; neighbours 5 Ge at 2.76–2.92 Å, 6 Mo at 3.01–3.49 Å, 6 Zr at 3.37–3.76 Å
Ge ×4 at 0.2521 0.7500 0.3617; neighbours 4 Mo at 2.57–2.72 Å, 5 Zr at 2.76–2.92 Å
Mo ×4 at 0.1291 0.7500 0.0610; neighbours 4 Ge at 2.57–2.72 Å, 4 Mo at 2.73–3.55 Å, 6 Zr at 3.01–3.49 Å
Volume 51.7 Å³ per formula unit, formation energy -0.676 eV/atom

---

### Ge3N4
Space group Pnma (No. 62), 28 atoms in the conventional cell
Cell: a = 9.930 Å, b = 5.874 Å, c = 4.830 Å
Ge ×4 at 0.9043 0.7500 0.5526; neighbours 4 N at 1.80–1.88 Å, 3 Ge at 2.78–2.88 Å
Ge ×4 at 0.7785 0.2500 0.5144; neighbours 6 N at 1.95–2.26 Å, 1 Ge at 2.88 Å
Ge ×4 at 0.5000 0.0000 0.5000; neighbours 6 N at 1.95–2.05 Å, 2 Ge at 2.78 Å
N ×4 at 0.5942 0.2500 0.6798; neighbours 4 Ge at 1.80–2.00 Å
N ×8 at 0.3371 0.5039 0.7546; neighbours 4 Ge at 1.84–2.26 Å
N ×4 at 0.9300 0.2500 0.2579; neighbours 4 Ge at 1.88–2.05 Å
Volume 70.4 Å³ per formula unit, formation energy 0.050 eV/atom

---

### Ge3N4
Space group P6_3/m (No. 176), 14 atoms in the conventional cell
Cell: a = 8.016 Å, c = 3.071 Å
Ge ×6 at 0.8292 0.2357 0.7500; neighbours 4 N at 1.83 Å
N ×2 at 0.6667 0.3333 0.7500; neighbours 3 Ge at 1.83 Å
N ×6 at 0.6693 0.9728 0.7500; neighbours 3 Ge at 1.83 Å
Volume 85.4 Å³ per formula unit, formation energy -0.169 eV/atom

---

### NaGeN
Space group P6_3mc (No. 186), 6 atoms in the conventional cell
Cell: a = 3.064 Å, c = 10.339 Å
Na ×2 at 0.6667 0.3333 0.7541; neighbours 3 N at 2.45 Å
Ge ×2 at 0.0000 0.0000 0.5010; neighbours 3 N at 1.99 Å
N ×2 at 0.3333 0.6667 0.5895; neighbours 3 Ge at 1.99 Å, 3 Na at 2.45 Å
Volume 42.0 Å³ per formula unit, formation energy -0.208 eV/atom


## Relaxed crystal structures (±0.05 eV per atom)

### NiGeN2
Space group Pbca (No. 61), 64 atoms in the conventional cell
Cell: a = 5.162 Å, b = 10.490 Å, c = 13.281 Å
Ni ×8 at 0.2074 0.9688 0.4379
Ni ×8 at 0.3211 0.2899 0.3056
Ge ×8 at 0.1766 0.0331 0.1866
Ge ×8 at 0.3015 0.2861 0.0618
N ×8 at 0.1554 0.4711 0.2985
N ×8 at 0.1607 0.2833 0.4464
N ×8 at 0.1878 0.4544 0.0734
N ×8 at 0.1788 0.2080 0.1783
Volume 44.9 Å³ per formula unit, formation energy 0.35 eV per formula unit

---

### NiGeN2
Space group Pna2_1 (No. 33), 16 atoms in the conventional cell
Cell: a = 5.285 Å, b = 6.663 Å, c = 5.041 Å
Ni ×4 at 0.5663 0.8750 0.9867
Ge ×4 at 0.5765 0.3751 0.9975
N ×4 at 0.5656 0.3933 0.3654
N ×4 at 0.5885 0.8562 0.3914
Volume 44.4 Å³ per formula unit, formation energy 0.15 eV per formula unit